# Relaxed crystal structures (calculated, from a machine-learned potential, ±0.05 eV/atom)

### Li2Co3MnO8
Space group C2/m (No. 12), 28 atoms in the conventional cell
Cell: a = 9.641 Å, b = 5.596 Å, c = 5.663 Å, β = 122.38 °
Li ×4 at 0.2500 0.2500 0.0000
Mn ×2 at 0.5000 0.5000 0.5000
Co ×2 at 0.5000 0.0000 0.5000
Co ×4 at 0.7500 0.7500 0.5000
O ×8 at 0.5163 0.7528 0.2943
O ×4 at 0.2694 0.0000 0.2919
O ×4 at 0.7686 0.0000 0.2879
Volume 129.0 Å³ per formula unit, formation energy −1.602 eV/atom

---

### Er4Fe
Space group P-1 (No. 2), 10 atoms in the conventional cell
Cell: a = 5.891 Å, b = 6.393 Å, c = 7.596 Å, α = 85.18 °, β = 76.60 °, γ = 68.17 °
Er ×2 at 0.3382 0.8885 0.2134
Er ×2 at 0.7317 0.2874 0.2980
Er ×2 at 0.2282 0.4346 0.1032
Er ×2 at 0.1826 0.2424 0.5643
Fe ×2 at 0.8867 0.8917 0.0723
Volume 129.2 Å³ per formula unit, formation energy 0.056 eV/atom

---

### NaCu3
Space group I4/mmm (No. 139), 8 atoms in the conventional cell
Cell: a = 3.789 Å, c = 7.769 Å
Na ×2 at 0.0000 0.0000 0.0000
Cu ×4 at 0.0000 0.5000 0.2500
Cu ×2 at 0.5000 0.5000 0.0000
Volume 55.8 Å³ per formula unit, formation energy 0.322 eV/atom